Mixtures of solids and their lowest-energy products at 0 K (calculated, machine-learned potential)

5 Gd2Te3 + 10 Y ⟶ 10 GdTe + Y8Te3 + 2 YTe   -608 ± 130 kJ/mol
MnS + Fe: no products of lower energy found


Gd2Te3 + 10 CeTe2 = Ce10Te19 + 2 GdTe2
Formation energies (kcal/mol): Gd2Te3 -188.96; CeTe2 -107.21; Ce10Te19 -1068.89; GdTe2 -96.75.
ΔE = 1×(-1068.89) + 2×(-96.75) − 1×(-188.96) − 10×(-107.21) ≈ -1 ± 20 kcal/mol

CdO + Rh: no products of lower energy found

NaCl + Tl: no products of lower energy found

BaS + Sc2S3: no products of lower energy found

Yb2Se3 + Bi2Se3: no products of lower energy found

BBr3 + CuBr2: no products of lower energy found

Cs2Se + Al2Se3: no products of lower energy found

4 Li3N + 3 Hf = 10 Li + 2 HfN + Li2HfN2
Formation energies (kcal/mol): Li3N -40; Hf 0; Li 0; HfN -85; Li2HfN2 -150.
ΔE = 10×(0) + 2×(-85) + 1×(-150) − 4×(-40) − 3×(0) = -160 ± 40 kcal/mol

4 MoO3 + 6 Rb = Mo + 3 Rb2MoO4
Formation energies (kcal/mol): MoO3 -180.0; Rb 0.0; Mo 0.0; Rb2MoO4 -359.6.
ΔE = 1×(0.0) + 3×(-359.6) − 4×(-180.0) − 6×(0.0) ≈ -359 ± 10 kcal/mol

AlI3 + PrI3: no products of lower energy found